# Relaxed crystal structure (computed, ±0.05 eV per atom)

EuIrP
Space group P2_13 (No. 198), 12 atoms in the conventional cell
Cell: a = 6.256 Å
Eu ×4 at 0.3847 0.8847 0.6153; neighbours 7 P at 3.04–3.72 Å, 7 Ir at 3.21–3.54 Å, 6 Eu at 3.84 Å
P ×4 at 0.6651 0.1651 0.3349; neighbours 3 Ir at 2.26 Å, 7 Eu at 3.04–3.72 Å
Ir ×4 at 0.0882 0.5882 0.9118; neighbours 3 P at 2.26 Å, 7 Eu at 3.21–3.54 Å
Volume 61.2 Å³ per formula unit, formation energy -3.05 eV per formula unit